Relaxed crystal structures (computed, ±0.07 eV/atom)

### LiY2Tl
Space group Fm-3m (No. 225), 16 atoms in the conventional cell
Cell: a = 7.406 Å
Li ×4 at 0.5000 0.5000 0.5000; neighbours 8 Y at 3.21 Å
Y ×8 at 0.2500 0.7500 0.7500; neighbours 4 Tl at 3.21 Å, 4 Li at 3.21 Å, 6 Y at 3.70 Å
Tl ×4 at 0.5000 0.5000 0.0000; neighbours 8 Y at 3.21 Å
Volume 101.6 Å³ per formula unit, formation energy -0.334 eV/atom
Same arrangement of atoms: Ba2ZnHg, Sc2CuGa, Ac2CdSn, MgNd2Al

### Li2YTl
Space group Fm-3m (No. 225), 16 atoms in the conventional cell
Cell: a = 6.744 Å
Li ×8 at 0.7500 0.7500 0.2500; neighbours 4 Y at 2.92 Å, 4 Tl at 2.92 Å
Y ×4 at 0.0000 0.0000 0.0000; neighbours 8 Li at 2.92 Å, 6 Tl at 3.37 Å
Tl ×4 at 0.5000 0.5000 0.5000; neighbours 8 Li at 2.92 Å, 6 Y at 3.37 Å
Volume 76.7 Å³ per formula unit, formation energy -0.330 eV/atom
Same arrangement of atoms: CeHoZn2, PrHoZn2, PrCdHg2, SrEuHg2

### LiYTl2
Space group Fm-3m (No. 225), 16 atoms in the conventional cell
Cell: a = 7.203 Å
Li ×4 at 0.5000 0.5000 0.5000; neighbours 8 Tl at 3.12 Å, 6 Y at 3.60 Å
Y ×4 at 0.0000 0.0000 0.0000; neighbours 8 Tl at 3.12 Å, 6 Li at 3.60 Å
Tl ×8 at 0.7500 0.7500 0.7500; neighbours 4 Y at 3.12 Å, 4 Li at 3.12 Å, 6 Tl at 3.60 Å
Volume 93.4 Å³ per formula unit, formation energy -0.427 eV/atom
Same arrangement of atoms: RhAuCd2, YbDyPd2, Sc2RuCo, MgNi2Sn

### Li2ZnTl
Space group Fm-3m (No. 225), 16 atoms in the conventional cell
Cell: a = 6.413 Å
Li ×8 at 0.7500 0.7500 0.7500; neighbours 4 Zn at 2.78 Å, 4 Tl at 2.78 Å
Tl ×4 at 0.5000 0.5000 0.5000; neighbours 8 Li at 2.78 Å, 6 Zn at 3.21 Å
Zn ×4 at 0.0000 0.5000 0.5000; neighbours 8 Li at 2.78 Å, 6 Tl at 3.21 Å
Volume 65.9 Å³ per formula unit, formation energy -0.208 eV/atom
Same arrangement of atoms: ErAgHg2, Mg2PmY, Li2HgTl, YTmCd2

### LiTm3
Space group P6_3/mmc (No. 194), 8 atoms in the conventional cell
Cell: a = 6.825 Å, c = 5.489 Å
Li ×2 at 0.3333 0.6667 0.7500; neighbours 12 Tm at 3.37–3.41 Å
Tm ×6 at 0.1675 0.3350 0.2500; neighbours 4 Li at 3.37–3.41 Å, 8 Tm at 3.38–3.43 Å
Volume 110.7 Å³ per formula unit, formation energy 0.185 eV/atom
Same arrangement of atoms: BaLa3, Ca3Dy, NaTl3, MgHo3

### Li3Tm
Space group P2_1/m (No. 11), 8 atoms in the conventional cell
Cell: a = 5.994 Å, b = 3.358 Å, c = 9.087 Å, β = 99.50 °
Li ×2 at 0.3807 0.2500 0.6051; neighbours 7 Li at 2.73–3.07 Å, 2 Tm at 3.58 Å
Li ×2 at 0.9287 0.2500 0.6193; neighbours 7 Li at 2.73–3.03 Å, 2 Tm at 3.46 Å
Li ×2 at 0.3100 0.2500 0.2194; neighbours 4 Li at 2.78–2.80 Å, 4 Tm at 3.15–3.28 Å
Tm ×2 at 0.2298 0.7500 0.9219; neighbours 8 Li at 3.15–3.58 Å, 6 Tm at 3.36–3.72 Å
Volume 90.2 Å³ per formula unit, formation energy 0.119 eV/atom

### LiU
Space group P-6m2 (No. 187), 2 atoms in the conventional cell
Cell: a = 2.882 Å, c = 5.664 Å
Li ×1 at 0.3333 0.6667 0.5000; neighbours 6 Li at 2.88 Å, 6 U at 3.28 Å
U ×1 at 0.0000 0.0000 0.0000; neighbours 6 U at 2.88 Å, 6 Li at 3.28 Å
Volume 40.7 Å³ per formula unit, formation energy 0.300 eV/atom
Same arrangement of atoms: LiPa, KPm

### Li3W
Space group I4/mmm (No. 139), 8 atoms in the conventional cell
Cell: a = 3.797 Å, c = 8.901 Å
Li ×4 at 0.5000 0.0000 0.7500; neighbours 8 Li at 2.69–2.93 Å, 4 W at 2.93 Å
Li ×2 at 0.5000 0.5000 0.0000; neighbours 4 W at 2.69 Å, 8 Li at 2.93 Å
W ×2 at 0.0000 0.0000 0.0000; neighbours 12 Li at 2.69–2.93 Å, 4 W at 3.80 Å
Volume 64.2 Å³ per formula unit, formation energy 1.068 eV/atom
Same arrangement of atoms: NbFe3, TiAl3, Be3Co, TmBi3